# Crystal structures (computed, from a machine-learned potential, ±0.05 eV/atom)

KNa3Al4Si4O16
Space group P6_3 (No. 173), 56 atoms in the conventional cell
Cell: a = 9.922 Å, c = 8.359 Å
K ×2 at 0.0000 0.0000 0.5059; neighbours 12 O at 2.93–3.53 Å
Na ×6 at 0.4424 0.9954 0.0001; neighbours 8 O at 2.48–2.88 Å
Al ×6 at 0.7569 0.0880 0.8133; neighbours 4 O at 1.73 Å
Al ×2 at 0.3333 0.6667 0.8020; neighbours 4 O at 1.72–1.74 Å
Si ×6 at 0.6681 0.7568 0.6847; neighbours 4 O at 1.61 Å
Si ×2 at 0.6667 0.3333 0.6995; neighbours 4 O at 1.60 Å
O ×6 at 0.2842 0.0615 0.1788; neighbours 1 Si at 1.62 Å, 1 Al at 1.74 Å, 1 Na at 2.48 Å, 1 K at 2.95 Å
O ×6 at 0.6915 0.7059 0.5071; neighbours 1 Si at 1.62 Å, 1 Al at 1.74 Å, 1 Na at 2.53 Å, 1 K at 2.99 Å
O ×6 at 0.2203 0.2643 0.3112; neighbours 1 Si at 1.62 Å, 1 Al at 1.74 Å, 1 Na at 2.59 Å, 2 K at 2.93–3.53 Å
O ×6 at 0.6465 0.1575 0.2376; neighbours 1 Si at 1.61 Å, 1 Al at 1.74 Å, 2 Na at 2.56–2.72 Å
O ×6 at 0.5256 0.3570 0.7623; neighbours 1 Si at 1.62 Å, 1 Al at 1.73 Å, 2 Na at 2.61–2.73 Å
O ×2 at 0.3333 0.6667 0.0076; neighbours 1 Si at 1.60 Å, 1 Al at 1.72 Å, 3 Na at 2.88 Å
Volume 356.4 Å³ per formula unit, formation energy -3.144 eV/atom

KV2H4P2O13
Space group P-1 (No. 2), 22 atoms in the conventional cell
Cell: a = 6.178 Å, b = 6.198 Å, c = 6.613 Å, α = 87.10 °, β = 77.03 °, γ = 89.47 °
K ×1 at 0.0000 0.0000 0.0000; neighbours 12 O at 2.81–3.34 Å
V ×2 at 0.2849 0.2502 0.3944; neighbours 6 O at 1.58–2.18 Å
P ×2 at 0.2497 0.7508 0.5001; neighbours 4 O at 1.53 Å
H ×2 at 0.4665 0.3163 0.9611; neighbours 1 O at 0.96 Å
H ×2 at 0.2047 0.3881 0.0217; neighbours 1 O at 1.05 Å
O ×2 at 0.2761 0.9481 0.3465; neighbours 1 P at 1.54 Å, 1 V at 1.92 Å, 1 K at 3.15 Å
O ×2 at 0.5982 0.2323 0.3458; neighbours 1 P at 1.54 Å, 1 V at 1.89 Å, 1 K at 3.34 Å
O ×2 at 0.3087 0.5573 0.3644; neighbours 1 P at 1.53 Å, 1 V at 1.91 Å
O ×2 at 0.9849 0.2647 0.3635; neighbours 1 P at 1.53 Å, 1 V at 1.91 Å, 1 K at 2.96 Å
O ×2 at 0.3278 0.2862 0.0589; neighbours 2 H at 0.96–1.05 Å, 1 V at 2.18 Å, 1 K at 2.81 Å
O ×2 at 0.2307 0.2287 0.6398; neighbours 1 V at 1.58 Å, 1 K at 2.81 Å
O ×1 at 0.0000 0.5000 0.0000; neighbours 2 K at 3.10 Å
Volume 246.4 Å³ per formula unit, formation energy -1.944 eV/atom

ZnFe2O4
Space group P1 (No. 1), 28 atoms in the conventional cell
Cell: a = 5.111 Å, b = 5.971 Å, c = 10.496 Å, α = 88.62 °, β = 80.43 °, γ = 89.87 °
Zn ×1 at 0.7232 0.7585 0.2133; neighbours 4 O at 1.89–2.07 Å
Zn ×1 at 0.5085 0.2834 0.7693; neighbours 5 O at 2.01–2.25 Å
Zn ×1 at 0.9402 0.7181 0.7133; neighbours 4 O at 1.87–2.02 Å
Zn ×1 at 0.0717 0.2542 0.2848; neighbours 4 O at 1.87–2.02 Å
Fe ×1 at 0.9972 0.2382 0.5446; neighbours 6 O at 1.92–2.29 Å
Fe ×1 at 0.4732 0.2628 0.0306; neighbours 6 O at 1.93–2.17 Å
Fe ×1 at 0.0466 0.7584 0.4546; neighbours 5 O at 1.86–2.13 Å
Fe ×1 at 0.4583 0.7661 0.9867; neighbours 6 O at 1.97–2.09 Å
Fe ×1 at 0.5086 0.4818 0.4996; neighbours 6 O at 1.98–2.10 Å
Fe ×1 at 0.9768 0.0192 0.9819; neighbours 6 O at 1.95–2.11 Å
Fe ×1 at 0.5122 0.9881 0.5041; neighbours 6 O at 2.00–2.08 Å
Fe ×1 at 0.9737 0.5087 0.9901; neighbours 6 O at 1.96–2.06 Å
O ×1 at 0.3245 0.2286 0.6139; neighbours 3 Fe at 1.93–2.04 Å, 1 Zn at 2.05 Å
O ×1 at 0.8158 0.2697 0.9003; neighbours 3 Fe at 1.95–2.03 Å, 1 Zn at 2.25 Å
O ×1 at 0.7084 0.7349 0.3945; neighbours 1 Zn at 1.89 Å, 3 Fe at 1.94–2.08 Å
O ×1 at 0.0879 0.7626 0.0928; neighbours 3 Fe at 2.02–2.04 Å, 1 Zn at 2.07 Å
O ×1 at 0.7317 0.2411 0.4130; neighbours 3 Fe at 1.98–2.09 Å, 1 Zn at 2.01 Å
O ×1 at 0.0954 0.2593 0.1050; neighbours 1 Zn at 1.87 Å, 3 Fe at 1.96–2.11 Å
O ×1 at 0.2883 0.7306 0.5892; neighbours 3 Fe at 2.02 Å, 1 Zn at 2.02 Å
O ×1 at 0.8389 0.7652 0.8899; neighbours 1 Zn at 1.87 Å, 3 Fe at 2.01–2.04 Å
O ×1 at 0.1968 0.4712 0.4051; neighbours 3 Fe at 1.92–2.13 Å, 1 Zn at 2.01 Å
O ×1 at 0.6101 0.9932 0.1013; neighbours 3 Fe at 1.93–2.08 Å, 1 Zn at 1.96 Å
O ×1 at 0.8182 0.9564 0.5992; neighbours 3 Fe at 1.94–2.13 Å, 1 Zn at 2.00 Å
O ×1 at 0.3407 0.5060 0.8985; neighbours 3 Fe at 1.96–2.17 Å, 1 Zn at 2.01 Å
O ×1 at 0.7718 0.4637 0.6332; neighbours 2 Fe at 1.92–2.10 Å, 2 Zn at 2.02–2.07 Å
O ×1 at 0.3471 0.0366 0.8972; neighbours 3 Fe at 1.95–2.14 Å, 1 Zn at 2.05 Å
O ×1 at 0.2286 0.0169 0.3897; neighbours 3 Fe at 1.86–2.29 Å, 1 Zn at 2.02 Å
O ×1 at 0.6055 0.5262 0.1043; neighbours 3 Fe at 1.94–2.09 Å, 1 Zn at 1.98 Å
Volume 78.9 Å³ per formula unit, formation energy -1.626 eV/atom

CePd3B
Space group Pm-3m (No. 221), 5 atoms in the conventional cell
Cell: a = 4.340 Å
Ce ×1 at 0.0000 0.0000 0.0000; neighbours 12 Pd at 3.07 Å, 6 Ce at 4.34 Å
B ×1 at 0.5000 0.5000 0.5000; neighbours 6 Pd at 2.17 Å
Pd ×3 at 0.0000 0.5000 0.5000; neighbours 2 B at 2.17 Å, 8 Pd at 3.07 Å, 4 Ce at 3.07 Å
Volume 81.7 Å³ per formula unit, formation energy -0.579 eV/atom

Ba3Bi
Space group P6_3/mmc (No. 194), 8 atoms in the conventional cell
Cell: a = 7.813 Å, c = 6.299 Å
Ba ×6 at 0.1767 0.3534 0.2500; neighbours 8 Ba at 3.67–4.14 Å, 4 Bi at 3.80–3.91 Å
Bi ×2 at 0.3333 0.6667 0.7500; neighbours 12 Ba at 3.80–3.91 Å
Volume 166.5 Å³ per formula unit, formation energy -0.552 eV/atom

Li10Ni9FeO20
Space group P-1 (No. 2), 40 atoms in the conventional cell
Cell: a = 6.370 Å, b = 7.561 Å, c = 7.568 Å, α = 66.45 °, β = 89.36 °, γ = 89.27 °
Li ×2 at 0.2980 0.6972 0.6999; neighbours 6 O at 2.00–2.14 Å
Li ×2 at 0.8006 0.7104 0.2011; neighbours 6 O at 1.98–2.22 Å
Li ×2 at 0.1000 0.9034 0.9041; neighbours 6 O at 2.00–2.20 Å
Li ×2 at 0.5970 0.9008 0.4034; neighbours 6 O at 1.97–2.27 Å
Li ×1 at 0.0000 0.5000 0.0000; neighbours 6 O at 2.11–2.13 Å
Li ×1 at 0.5000 0.5000 0.5000; neighbours 6 O at 2.02–2.11 Å
Fe ×1 at 0.0000 0.0000 0.5000; neighbours 6 O at 1.98–2.05 Å
Ni ×2 at 0.7008 0.7984 0.8018; neighbours 6 O at 1.99–2.08 Å
Ni ×2 at 0.2009 0.8019 0.2963; neighbours 6 O at 1.90–2.09 Å
Ni ×1 at 0.5000 0.0000 0.0000; neighbours 6 O at 1.87–2.08 Å
Ni ×2 at 0.0988 0.4024 0.4013; neighbours 6 O at 1.88–2.09 Å
Ni ×2 at 0.6009 0.3988 0.8989; neighbours 6 O at 1.88–1.90 Å
O ×2 at 0.1227 0.6558 0.1538; neighbours 3 Ni at 1.88–2.08 Å, 3 Li at 2.07–2.14 Å
O ×2 at 0.9941 0.7422 0.7355; neighbours 2 Ni at 1.88–2.01 Å, 3 Li at 2.00–2.20 Å, 1 Fe at 2.05 Å
O ×2 at 0.6161 0.6262 0.6675; neighbours 3 Ni at 1.90–2.03 Å, 3 Li at 2.02–2.24 Å
O ×2 at 0.4796 0.7439 0.2439; neighbours 3 Ni at 1.88–2.08 Å, 3 Li at 2.08–2.15 Å
O ×2 at 0.9158 0.8515 0.3481; neighbours 2 Ni at 1.92–2.09 Å, 3 Li at 1.98–2.13 Å, 1 Fe at 1.98 Å
O ×2 at 0.4056 0.8343 0.8797; neighbours 3 Ni at 1.89–2.01 Å, 3 Li at 2.03–2.27 Å
O ×2 at 0.2959 0.9439 0.4390; neighbours 2 Ni at 1.91–2.07 Å, 3 Li at 1.97–2.11 Å, 1 Fe at 2.02 Å
O ×2 at 0.2211 0.0492 0.0476; neighbours 3 Ni at 1.87–2.06 Å, 3 Li at 2.00–2.12 Å
O ×2 at 0.3250 0.4584 0.9552; neighbours 3 Ni at 1.89–2.08 Å, 3 Li at 2.06–2.22 Å
O ×2 at 0.1796 0.5452 0.5430; neighbours 3 Ni at 1.88–2.09 Å, 3 Li at 2.11–2.12 Å
Volume 334.1 Å³ per formula unit, formation energy -1.589 eV/atom

Eu3Pd4As4
Space group Pmmm (No. 47), 11 atoms in the conventional cell
Cell: a = 4.163 Å, b = 4.294 Å, c = 12.628 Å
Eu ×2 at 0.0000 0.5000 0.2971; neighbours 6 As at 3.19–3.25 Å, 8 Pd at 3.28–3.34 Å, 6 Eu at 4.16–4.32 Å
Eu ×1 at 0.0000 0.0000 0.0000; neighbours 4 Pd at 3.18 Å, 8 As at 3.24 Å, 8 Eu at 4.16–4.32 Å
As ×2 at 0.5000 0.0000 0.3846; neighbours 5 Pd at 2.45–2.59 Å, 4 Eu at 3.19 Å
As ×2 at 0.5000 0.5000 0.0993; neighbours 2 Pd at 2.44 Å, 1 As at 2.51 Å, 6 Eu at 3.24 Å
Pd ×2 at 0.5000 0.0000 0.8096; neighbours 3 As at 2.44–2.45 Å, 6 Eu at 3.18–3.28 Å
Pd ×1 at 0.0000 0.0000 0.5000; neighbours 4 As at 2.54 Å, 4 Pd at 2.99 Å, 4 Eu at 3.34 Å
Pd ×1 at 0.5000 0.5000 0.5000; neighbours 4 As at 2.59 Å, 4 Pd at 2.99 Å, 4 Eu at 3.30 Å
Volume 225.7 Å³ per formula unit, formation energy -1.023 eV/atom

SrCd
Space group Pm-3m (No. 221), 2 atoms in the conventional cell
Cell: a = 4.012 Å
Sr ×1 at 0.0000 0.0000 0.0000; neighbours 8 Cd at 3.47 Å, 6 Sr at 4.01 Å
Cd ×1 at 0.5000 0.5000 0.5000; neighbours 8 Sr at 3.47 Å
Volume 64.6 Å³ per formula unit, formation energy -0.286 eV/atom

# Crystal structure (±0.7 kcal/mol per atom)

Ca3Sn3As4O16
Space group P2_1/c (No. 14), 52 atoms in the conventional cell
Cell: a = 9.700 Å, b = 5.449 Å, c = 17.471 Å, β = 118.73 °
Ca ×4; neighbours 7 O at 2.33–3.03 Å
Ca ×2; neighbours 6 O at 2.27–2.52 Å
Sn ×4; neighbours 5 O at 2.17–2.80 Å
Sn ×2; neighbours 6 O at 2.39–2.72 Å
As ×4; neighbours 4 O at 1.65–1.72 Å
As ×4; neighbours 4 O at 1.66–1.72 Å
O ×4; neighbours 1 As at 1.70 Å, 1 Sn at 2.21 Å, 1 Ca at 2.40 Å
O ×4; neighbours 1 As at 1.66 Å, 1 Ca at 2.30 Å, 1 Sn at 2.59 Å
O ×4; neighbours 1 As at 1.67 Å, 2 Ca at 2.33–2.41 Å
O ×4; neighbours 1 As at 1.72 Å, 2 Sn at 2.17–2.72 Å
O ×4; neighbours 1 As at 1.69 Å, 1 Ca at 2.33 Å, 1 Sn at 2.45 Å
O ×4; neighbours 1 As at 1.65 Å, 2 Ca at 2.27–2.89 Å
O ×4; neighbours 1 As at 1.72 Å, 2 Sn at 2.19–2.39 Å, 1 Ca at 3.03 Å
O ×4; neighbours 1 As at 1.69 Å, 2 Ca at 2.34–2.52 Å, 1 Sn at 2.80 Å
Volume 404.9 Å³ per formula unit, formation energy -1210 kcal/mol